Relaxed crystal structures (calculated, machine-learned potential, ±5 kJ/mol per atom)

### HBS3O11
Space group P2_1/c (No. 14), 128 atoms in the conventional cell
Cell: a = 15.622 Å, b = 11.281 Å, c = 8.545 Å, β = 90.96 °
B ×4 at 0.8785 0.3089 0.4518; neighbours 4 O at 1.45–1.48 Å
B ×4 at 0.6128 0.7019 0.0864; neighbours 4 O at 1.45–1.49 Å
H ×4 at 0.4054 0.7453 0.3499; neighbours 1 O at 1.00 Å
H ×4 at 0.0837 0.2117 0.5932; neighbours 1 O at 1.01 Å
S ×4 at 0.5294 0.6719 0.3610; neighbours 4 O at 1.40–1.51 Å
S ×4 at 0.7758 0.6353 0.0781; neighbours 4 O at 1.40–1.61 Å
S ×4 at 0.6439 0.5084 0.9292; neighbours 4 O at 1.41–1.63 Å
S ×4 at 0.9564 0.1778 0.6741; neighbours 4 O at 1.40–1.51 Å
S ×4 at 0.7160 0.3735 0.4635; neighbours 4 O at 1.41–1.60 Å
S ×4 at 0.8481 0.4976 0.6188; neighbours 4 O at 1.41–1.63 Å
O ×4 at 0.4979 0.5562 0.3499; neighbours 1 S at 1.40 Å
O ×4 at 0.4647 0.7670 0.3188; neighbours 1 H at 1.00 Å, 1 S at 1.51 Å
O ×4 at 0.8328 0.6520 0.9525; neighbours 1 S at 1.42 Å
O ×4 at 0.8064 0.6288 0.2334; neighbours 1 S at 1.40 Å
O ×4 at 0.6145 0.3909 0.9374; neighbours 1 S at 1.41 Å
O ×4 at 0.6660 0.5621 0.7866; neighbours 1 S at 1.41 Å
O ×4 at 0.9690 0.0547 0.6706; neighbours 1 S at 1.40 Å
O ×4 at 0.0296 0.2542 0.6237; neighbours 1 H at 1.01 Å, 1 S at 1.50 Å
O ×4 at 0.6911 0.3110 0.6002; neighbours 1 S at 1.42 Å
O ×4 at 0.6548 0.4043 0.3480; neighbours 1 S at 1.41 Å
O ×4 at 0.8742 0.6169 0.6150; neighbours 1 S at 1.41 Å
O ×4 at 0.8352 0.4360 0.7601; neighbours 1 S at 1.41 Å
O ×4 at 0.6034 0.7028 0.2593; neighbours 1 B at 1.49 Å, 1 S at 1.50 Å
O ×4 at 0.5629 0.6974 0.5239; neighbours 1 B at 1.47 Å, 1 S at 1.51 Å
O ×4 at 0.7027 0.7245 0.0558; neighbours 1 B at 1.45 Å, 1 S at 1.53 Å
O ×4 at 0.5835 0.5892 0.0223; neighbours 1 B at 1.46 Å, 1 S at 1.54 Å
O ×4 at 0.8812 0.2155 0.5736; neighbours 1 B at 1.48 Å, 1 S at 1.51 Å
O ×4 at 0.9389 0.2286 0.8330; neighbours 1 B at 1.46 Å, 1 S at 1.50 Å
O ×4 at 0.9050 0.4249 0.5096; neighbours 1 B at 1.46 Å, 1 S at 1.54 Å
O ×4 at 0.7918 0.3114 0.3870; neighbours 1 B at 1.45 Å, 1 S at 1.53 Å
O ×4 at 0.7270 0.5118 0.0468; neighbours 2 S at 1.61–1.63 Å
O ×4 at 0.7590 0.4962 0.5169; neighbours 2 S at 1.60–1.63 Å
Volume 188.2 Å³ per formula unit, formation energy -2317 kJ/mol

### CoC4N6
Space group Pnnm (No. 58), 22 atoms in the conventional cell
Cell: a = 5.958 Å, b = 7.005 Å, c = 7.421 Å
Co ×2 at 0.5000 0.0000 0.0000; neighbours 6 N at 2.10–2.15 Å
C ×8 at 0.7328 0.6502 0.1516; neighbours 2 N at 1.16–1.32 Å
N ×4 at 0.8418 0.2240 0.5000; neighbours 2 C at 1.32 Å, 1 Co at 2.15 Å
N ×8 at 0.7903 0.5937 0.7088; neighbours 1 C at 1.16 Å, 1 Co at 2.10 Å
Volume 154.9 Å³ per formula unit, formation energy 403 kJ/mol

### Na4Zr2Ge5O17
Space group P2/c (No. 13), 56 atoms in the conventional cell
Cell: a = 7.009 Å, b = 5.431 Å, c = 21.219 Å, β = 107.09 °
Na ×4 at 0.2518 0.0248 0.2917; neighbours 5 O at 2.27–2.66 Å
Na ×4 at 0.1112 0.7592 0.4730; neighbours 6 O at 2.39–2.84 Å
Zr ×4 at 0.6114 0.7642 0.4108; neighbours 6 O at 2.06–2.12 Å
Ge ×4 at 0.3081 0.2883 0.4235; neighbours 4 O at 1.73–1.78 Å
Ge ×4 at 0.1481 0.2529 0.1348; neighbours 4 O at 1.72–1.77 Å
Ge ×2 at 0.5000 0.5037 0.2500; neighbours 4 O at 1.72–1.77 Å
O ×4 at 0.4649 0.0975 0.3961; neighbours 1 Ge at 1.73 Å, 1 Zr at 2.06 Å, 1 Na at 2.31 Å
O ×4 at 0.3805 0.5932 0.4366; neighbours 1 Ge at 1.73 Å, 1 Zr at 2.08 Å, 1 Na at 2.41 Å
O ×4 at 0.4569 0.6786 0.3119; neighbours 1 Ge at 1.72 Å, 1 Zr at 2.11 Å, 1 Na at 2.33 Å
O ×4 at 0.2422 0.1676 0.4901; neighbours 1 Ge at 1.74 Å, 1 Zr at 2.08 Å, 2 Na at 2.39–2.84 Å
O ×4 at 0.1589 0.9499 0.1125; neighbours 1 Ge at 1.72 Å, 1 Zr at 2.08 Å, 1 Na at 2.44 Å
O ×4 at 0.1899 0.4637 0.0794; neighbours 1 Ge at 1.73 Å, 1 Zr at 2.12 Å, 2 Na at 2.48–2.62 Å
O ×4 at 0.0904 0.2855 0.3541; neighbours 2 Ge at 1.76–1.78 Å, 1 Na at 2.43 Å
O ×4 at 0.3014 0.2970 0.2167; neighbours 2 Ge at 1.77 Å, 1 Na at 2.27 Å
O ×2 at 0.0000 0.6529 0.2500; neighbours 2 Na at 2.66 Å
Volume 386.1 Å³ per formula unit, formation energy -6113 kJ/mol